Polymorphs of Li2TiVO4 (computed, machine-learned potential, ±5 kJ/mol)

A) P2/m, 71.1 Å³ per formula unit, energy above the lowest 7.8 kJ/mol; a = 5.042 Å, b = 2.900 Å, c = 5.138 Å, β = 108.9 °
   Li: 6 O at 2.09–2.16 Å
   Ti: 6 O at 1.99–2.02 Å
   V: 6 O at 2.05 Å
   O: 1 to 2 Ti at 1.99–2.02 Å, 1 to 2 V at 2.05 Å, 3 Li at 2.09–2.16 Å

B) Imma, 71.0 Å³ per formula unit, energy above the lowest 8.0 kJ/mol; a = 5.844 Å, b = 5.857 Å, c = 8.296 Å
   Li: 6 O at 2.09–2.16 Å
   Ti: 6 O at 1.98–2.02 Å
   V: 6 O at 2.05 Å
   O: 1 to 2 Ti at 1.98–2.02 Å, 1 to 2 V at 2.05 Å, 3 Li at 2.09–2.16 Å

C) Cm, 71.2 Å³ per formula unit, energy above the lowest 7.3 kJ/mol; a = 10.098 Å, b = 11.604 Å, c = 5.141 Å, β = 109.0 °
   Li: 6 O at 2.08–2.18 Å
   Ti: 6 O at 1.96–2.07 Å, 1 to 2 V at 2.84–2.90 Å, 0 to 1 Ti at 2.79 Å
   V: 6 O at 2.00–2.07 Å, 0 to 4 Ti at 2.84–2.90 Å
   O: 1 to 2 Ti at 1.96–2.07 Å, 1 to 2 V at 2.00–2.07 Å, 3 Li at 2.08–2.18 Å

D) P-1, 70.7 Å³ per formula unit, energy above the lowest 0.0 kJ/mol; a = 5.159 Å, b = 5.795 Å, c = 7.645 Å, α = 78.8 °, β = 71.5 °, γ = 89.9 °
   Li: 6 O at 2.01–2.22 Å
   Ti: 6 O at 1.95–2.07 Å, 2 to 3 V at 2.72–2.90 Å
   V: 6 O at 2.04–2.11 Å, 0 to 1 V at 2.65 Å, 2 to 4 Ti at 2.72–2.90 Å
   O: 1 to 2 Ti at 1.95–2.07 Å, 3 Li at 2.01–2.22 Å, 1 to 2 V at 2.04–2.11 Å

E) C2, 71.0 Å³ per formula unit, energy above the lowest 7.7 kJ/mol; a = 8.276 Å, b = 8.297 Å, c = 8.274 Å, β = 90.1 °
   Li: 6 O at 2.08–2.17 Å
   Ti: 6 O at 1.98–2.06 Å, 0 to 1 Ti at 2.83 Å
   V: 6 O at 2.04–2.06 Å
   O: 1 to 2 Ti at 1.98–2.06 Å, 1 to 2 V at 2.04–2.06 Å, 3 Li at 2.08–2.17 Å

F) P-1, 71.2 Å³ per formula unit, energy above the lowest 7.4 kJ/mol; a = 5.921 Å, b = 7.690 Å, c = 7.692 Å, α = 98.0 °, β = 112.0 °, γ = 112.0 °
   Li: 6 O at 2.08–2.18 Å
   Ti: 6 O at 1.96–2.07 Å, 0 to 1 Ti at 2.79 Å, 1 to 2 V at 2.86–2.88 Å
   V: 6 O at 2.01–2.06 Å, 0 to 2 Ti at 2.86–2.88 Å
   O: 1 to 2 Ti at 1.96–2.07 Å, 1 to 2 V at 2.01–2.06 Å, 3 Li at 2.08–2.18 Å


Polymorphs of Li2UBr6 (±6 kJ/mol)

A) C2, 282.5 Å³ per formula unit, relative energy 58.2 kJ/mol; a = 6.893 Å, b = 36.927 Å, c = 6.919 Å, β = 105.7 °
   Li: 4 Br at 2.44–2.65 Å
   U: 6 Br at 2.70–2.87 Å
   Br: 1 to 2 Li at 2.44–2.65 Å, 1 U at 2.70–2.87 Å
B) P-31c, 253.6 Å³ per formula unit, relative energy 0.0 kJ/mol; a = 6.828 Å, c = 37.693 Å
   Br: 2 Li at 2.74 Å, 1 U at 2.77 Å
   Li: 6 Br at 2.74 Å
   U: 6 Br at 2.77 Å
C) P2, 257.3 Å³ per formula unit, relative energy 16.4 kJ/mol; a = 6.810 Å, b = 23.531 Å, c = 6.860 Å, β = 110.6 °
   Li: 6 Br at 2.64–2.84 Å
   U: 6 Br at 2.76–2.78 Å
   Br: 2 Li at 2.64–2.84 Å, 1 U at 2.76–2.78 Å
D) P-31m, 253.6 Å³ per formula unit, relative energy 0.7 kJ/mol; a = 6.826 Å, c = 6.284 Å
   Li: 6 Br at 2.73 Å
   U: 6 Br at 2.77 Å
   Br: 2 Li at 2.73 Å, 1 U at 2.77 Å


Polymorphs of Li2V2P2O11 (±3 kcal/mol)

a) P2_12_12, 219.1 Å³ per formula unit, energy above the lowest 2.0 kcal/mol; a = 7.815 Å, b = 10.767 Å, c = 5.208 Å
   Li: 4 O at 1.79–2.05 Å
   V: 5 O at 1.57–1.94 Å
   P: 4 O at 1.47–1.55 Å
   O: 0 to 1 P at 1.47–1.55 Å, 0 to 2 Li at 1.79–2.05 Å, 0 to 2 V at 1.57–1.94 Å

b) P2_12_12, 211.3 Å³ per formula unit, energy above the lowest 0.0 kcal/mol; a = 7.591 Å, b = 9.194 Å, c = 6.056 Å
   Li: 4 O at 1.93–2.13 Å
   V: 5 O at 1.59–2.07 Å
   P: 4 O at 1.50–1.55 Å
   O: 0 to 1 P at 1.50–1.55 Å, 0 to 2 Li at 1.93–2.13 Å, 0 to 2 V at 1.59–2.07 Å


Polymorphs of Li2V2SiGeO10 (±7 meV/atom)

a) Pm, 183.5 Å³ per formula unit, energy above the lowest 0 meV/atom; a = 4.587 Å, b = 6.263 Å, c = 6.397 Å, β = 93.4 °
   Li: 6 O at 1.96–2.37 Å
   V: 5 O at 1.60–2.08 Å
   Si: 4 O at 1.62–1.64 Å
   Ge: 4 O at 1.73 Å
   O: 0 to 1 Si at 1.62–1.64 Å, 1 V at 1.60–2.08 Å, 0 to 2 Li at 1.96–2.37 Å, 0 to 1 Ge at 1.73 Å
b) C222, 180.7 Å³ per formula unit, energy above the lowest 20 meV/atom; a = 8.908 Å, b = 8.953 Å, c = 4.532 Å
   Li: 4 O at 1.99–2.03 Å
   V: 5 O at 1.59–1.89 Å
   Si: 4 O at 1.63 Å
   Ge: 4 O at 1.74 Å
   O: 0 to 1 Si at 1.63 Å, 1 V at 1.59–1.89 Å, 0 to 1 Li at 1.99–2.03 Å, 0 to 1 Ge at 1.74 Å
c) Pccm, 180.6 Å³ per formula unit, energy above the lowest 20 meV/atom; a = 4.521 Å, b = 8.966 Å, c = 8.912 Å
   Li: 4 O at 2.01 Å
   V: 5 O at 1.59–1.88 Å
   Si: 4 O at 1.63 Å
   Ge: 4 O at 1.74 Å
   O: 1 V at 1.59–1.88 Å, 0 to 1 Ge at 1.74 Å, 0 to 1 Li at 2.01 Å, 0 to 1 Si at 1.63 Å